## Crystal structures (calculated, ±0.05 eV/atom)

### Li2CoTi4As4O20
Space group P1 (No. 1), 62 atoms in the conventional cell
Cell: a = 9.916 Å, b = 9.930 Å, c = 9.937 Å, α = 97.13 °, β = 115.94 °, γ = 115.61 °
Li: neighbours 6 O at 1.99–2.42 Å
Ti: neighbours 6 O at 1.67–2.33 Å
Co: neighbours 6 O at 2.04–2.17 Å
As: neighbours 4 O at 1.65–1.71 Å
O: neighbours 0 to 1 As at 1.65–1.71 Å, 1 to 2 Ti at 1.67–2.33 Å, 0 to 2 Li at 1.99–2.42 Å, 0 to 1 Co at 2.04–2.17 Å
Volume 365.9 Å³ per formula unit, formation energy -2.298 eV/atom

### SmEu2SbO6
Space group Pn-3 (No. 201), 40 atoms in the conventional cell
Cell: a = 8.317 Å
Sm ×4; neighbours 6 O at 2.26 Å
Eu ×2; neighbours 12 O at 2.94 Å
Eu ×6; neighbours 8 O at 2.54–3.01 Å
Sb ×4; neighbours 6 O at 1.98 Å
O ×24; neighbours 1 Sb at 1.98 Å, 1 Sm at 2.26 Å, 3 Eu at 2.54–3.01 Å
Volume 143.9 Å³ per formula unit, formation energy -2.932 eV/atom
Same arrangement of atoms: Sr2YBiO6, PrEu2NbO6, Sr2GdBiO6, Sr2PrBiO6

### LiWP4O12
Space group C2/c (No. 15), 72 atoms in the conventional cell
Cell: a = 11.943 Å, b = 8.335 Å, c = 9.808 Å, β = 119.49 °
Li ×4; neighbours 6 O at 1.95–2.18 Å
P ×8; neighbours 4 O at 1.45–1.60 Å
P ×8; neighbours 4 O at 1.48–1.58 Å
W ×4; neighbours 6 O at 2.09–2.13 Å
O ×8; neighbours 1 P at 1.45 Å, 1 Li at 1.95 Å
O ×8; neighbours 1 P at 1.50 Å, 1 W at 2.13 Å, 1 Li at 2.18 Å
O ×8; neighbours 2 P at 1.58–1.60 Å
O ×8; neighbours 1 P at 1.48 Å, 1 W at 2.09 Å
O ×8; neighbours 1 P at 1.50 Å, 1 W at 2.10 Å, 1 Li at 2.13 Å
O ×8; neighbours 2 P at 1.58–1.60 Å
Volume 212.5 Å³ per formula unit, formation energy -2.304 eV/atom

### SrSi7N10
Space group Pc (No. 7), 36 atoms in the conventional cell
Cell: a = 6.814 Å, b = 6.709 Å, c = 9.584 Å, β = 106.19 °
Sr ×2; neighbours 8 N at 2.65–3.40 Å
Si ×2; neighbours 4 N at 1.66–1.78 Å, 1 Si at 2.50 Å
Si ×2; neighbours 4 N at 1.68–1.76 Å
Si ×2; neighbours 4 N at 1.71–1.73 Å
Si ×2; neighbours 4 N at 1.66–1.76 Å, 1 Si at 2.50 Å
Si ×2; neighbours 4 N at 1.67–1.78 Å
Si ×2; neighbours 4 N at 1.71 Å
Si ×2; neighbours 4 N at 1.69–1.74 Å
N ×2; neighbours 2 Si at 1.66–1.68 Å, 2 Sr at 2.65–3.40 Å
N ×2; neighbours 3 Si at 1.71–1.78 Å, 1 Sr at 2.97 Å
N ×2; neighbours 3 Si at 1.72–1.78 Å, 1 Sr at 2.95 Å
N ×2; neighbours 3 Si at 1.69–1.76 Å, 1 Sr at 2.98 Å
N ×2; neighbours 3 Si at 1.73–1.75 Å
N ×2; neighbours 2 Si at 1.66 Å, 2 Sr at 2.77–3.17 Å
N ×2; neighbours 3 Si at 1.71–1.75 Å
N ×2; neighbours 3 Si at 1.72–1.74 Å
N ×2; neighbours 3 Si at 1.72–1.75 Å, 1 Sr at 3.39 Å
N ×2; neighbours 3 Si at 1.71 Å
Volume 210.4 Å³ per formula unit, formation energy -1.267 eV/atom

### C2N4TeO8
Space group P-1 (No. 2), 30 atoms in the conventional cell
Cell: a = 6.299 Å, b = 7.110 Å, c = 11.041 Å, α = 80.87 °, β = 78.08 °, γ = 71.53 °
Te ×2; neighbours 5 O at 1.78–2.06 Å
C ×2; neighbours 1 O at 1.17 Å, 1 N at 1.23 Å
C ×2; neighbours 1 N at 1.16 Å, 1 O at 1.27 Å
N ×2; neighbours 1 C at 1.23 Å, 1 N at 1.60 Å
N ×2; neighbours 1 C at 1.16 Å
N ×2; neighbours 1 O at 1.07 Å
N ×2; neighbours 1 O at 1.15 Å, 1 N at 1.60 Å
O ×2; neighbours 1 N at 1.07 Å
O ×2; neighbours 1 N at 1.15 Å
O ×2; neighbours 1 Te at 1.78 Å
O ×2; neighbours 1 Te at 1.78 Å
O ×2; neighbours 1 Te at 1.94 Å
O ×2; neighbours 1 Te at 1.92 Å
O ×2; neighbours 1 C at 1.17 Å
O ×2; neighbours 1 C at 1.27 Å, 1 Te at 2.06 Å
Volume 228.3 Å³ per formula unit, formation energy -0.001 eV/atom

### Yb4SmS5
Space group Immm (No. 71), 20 atoms in the conventional cell
Cell: a = 4.006 Å, b = 5.672 Å, c = 20.058 Å
Yb ×4; neighbours 6 S at 2.82–2.84 Å
Yb ×4; neighbours 6 S at 2.81–2.84 Å
Sm ×2; neighbours 6 S at 2.84–2.87 Å
S ×4; neighbours 6 Yb at 2.82 Å
S ×4; neighbours 4 Yb at 2.81–2.84 Å, 2 Sm at 2.87 Å
S ×2; neighbours 2 Sm at 2.84 Å, 4 Yb at 2.84 Å
Volume 227.9 Å³ per formula unit, formation energy -2.380 eV/atom